# Crystal structures (computed, from a machine-learned potential, ±1.2 kcal/mol per atom)

### MgTb4Al2Fe2O12
Space group P1 (No. 1), 21 atoms in the conventional cell
Cell: a = 5.376 Å, b = 5.797 Å, c = 8.163 Å, α = 94.45 °, β = 93.33 °, γ = 91.00 °
Tb ×1 at 0.4850 0.6292 0.7157; neighbours 8 O at 2.25–3.23 Å
Tb ×1 at 0.0727 0.1133 0.7102; neighbours 7 O at 2.26–2.62 Å
Tb ×1 at 0.5180 0.4051 0.2694; neighbours 7 O at 2.25–2.56 Å
Tb ×1 at 0.9498 0.9162 0.2791; neighbours 7 O at 2.22–2.57 Å
Mg ×1 at 0.6214 0.2275 0.8850; neighbours 4 O at 1.87–1.93 Å
Al ×1 at 0.0247 0.5060 0.4568; neighbours 5 O at 1.85–1.94 Å
Al ×1 at 0.4714 0.8999 0.0800; neighbours 4 O at 1.74–1.80 Å
Fe ×1 at 0.0307 0.5484 0.9929; neighbours 5 O at 1.98–2.27 Å
Fe ×1 at 0.5140 0.0098 0.4934; neighbours 6 O at 1.99–2.31 Å
O ×1 at 0.6662 0.9832 0.7186; neighbours 1 Mg at 1.91 Å, 1 Fe at 1.99 Å, 2 Tb at 2.25–2.31 Å
O ×1 at 0.8353 0.4425 0.7866; neighbours 1 Mg at 1.93 Å, 1 Fe at 1.98 Å, 2 Tb at 2.26–2.38 Å
O ×1 at 0.3477 0.0151 0.2633; neighbours 1 Al at 1.76 Å, 1 Fe at 2.04 Å, 2 Tb at 2.22–2.42 Å
O ×1 at 0.1201 0.5370 0.2414; neighbours 1 Al at 1.88 Å, 1 Fe at 2.06 Å, 2 Tb at 2.29–2.40 Å
O ×1 at 0.2507 0.8545 0.9148; neighbours 1 Al at 1.74 Å, 1 Fe at 2.27 Å, 2 Tb at 2.43–2.49 Å
O ×1 at 0.2972 0.3466 0.5331; neighbours 1 Al at 1.85 Å, 1 Fe at 2.30 Å, 3 Tb at 2.31–2.56 Å
O ×1 at 0.8345 0.2253 0.4398; neighbours 1 Al at 1.90 Å, 1 Fe at 2.20 Å, 3 Tb at 2.25–2.62 Å
O ×1 at 0.6695 0.6667 0.1002; neighbours 1 Al at 1.75 Å, 1 Fe at 2.27 Å, 3 Tb at 2.30–3.23 Å
O ×1 at 0.7076 0.1253 0.0930; neighbours 1 Al at 1.80 Å, 1 Mg at 1.88 Å, 2 Tb at 2.36 Å
O ×1 at 0.7275 0.6709 0.4429; neighbours 1 Al at 1.88 Å, 3 Tb at 2.25–2.67 Å, 1 Fe at 2.31 Å
O ×1 at 0.1839 0.7981 0.5415; neighbours 1 Al at 1.94 Å, 1 Fe at 2.21 Å, 3 Tb at 2.31–2.57 Å
O ×1 at 0.3098 0.3650 0.8816; neighbours 1 Mg at 1.87 Å, 1 Fe at 2.07 Å, 2 Tb at 2.26–2.34 Å
Volume 253.1 Å³ per formula unit, formation energy -1495 kcal/mol

### MnFeAl2
Space group Fm-3m (No. 225), 16 atoms in the conventional cell
Cell: a = 5.862 Å
Mn ×4 at 0.5000 0.5000 0.0000; neighbours 8 Al at 2.54 Å, 6 Fe at 2.93 Å
Al ×8 at 0.7500 0.7500 0.7500; neighbours 4 Fe at 2.54 Å, 4 Mn at 2.54 Å, 6 Al at 2.93 Å
Fe ×4 at 0.5000 0.0000 0.0000; neighbours 8 Al at 2.54 Å, 6 Mn at 2.93 Å
Volume 50.4 Å³ per formula unit, formation energy -21 kcal/mol

### MnFe2Al
Space group Fm-3m (No. 225), 16 atoms in the conventional cell
Cell: a = 5.701 Å
Mn ×4 at 0.5000 0.5000 0.5000; neighbours 8 Fe at 2.47 Å, 6 Al at 2.85 Å
Al ×4 at 0.5000 0.5000 0.0000; neighbours 8 Fe at 2.47 Å, 6 Mn at 2.85 Å
Fe ×8 at 0.7500 0.2500 0.7500; neighbours 4 Al at 2.47 Å, 4 Mn at 2.47 Å, 6 Fe at 2.85 Å
Volume 46.3 Å³ per formula unit, formation energy -12 kcal/mol


# Crystal structures (±0.03 eV per atom)

### Na6Al4FeSi8O26
Space group C2/m (No. 12), 90 atoms in the conventional cell
Cell: a = 14.896 Å, b = 7.992 Å, c = 10.415 Å, β = 114.14 °
Na ×4 at 0.3489 0.5000 0.1180; neighbours 6 O at 2.28–2.92 Å
Na ×4 at 0.2296 0.5000 0.4367; neighbours 7 O at 2.41–2.96 Å
Na ×4 at 0.0324 0.5000 0.8342; neighbours 7 O at 2.27–3.04 Å
Al ×8 at 0.0576 0.1978 0.3419; neighbours 4 O at 1.71–1.76 Å
Fe ×2 at 0.0000 0.0000 0.0000; neighbours 4 O at 2.05 Å
Si ×8 at 0.1471 0.3074 0.6539; neighbours 4 O at 1.59–1.65 Å
Si ×8 at 0.1514 0.3083 0.1295; neighbours 4 O at 1.57–1.66 Å
O ×8 at 0.0986 0.1813 0.0061; neighbours 1 Si at 1.57 Å, 1 Fe at 2.05 Å, 2 Na at 2.28–3.04 Å
O ×8 at 0.1437 0.2064 0.5184; neighbours 1 Si at 1.61 Å, 1 Al at 1.76 Å, 2 Na at 2.41–2.96 Å
O ×8 at 0.2714 0.2822 0.2064; neighbours 2 Si at 1.63–1.65 Å, 1 Na at 2.47 Å
O ×8 at 0.0466 0.3105 0.6736; neighbours 1 Si at 1.59 Å, 1 Al at 1.74 Å, 1 Na at 2.33 Å
O ×8 at 0.1117 0.3179 0.2522; neighbours 1 Si at 1.61 Å, 1 Al at 1.75 Å, 2 Na at 2.44–2.48 Å
O ×4 at 0.4715 0.5000 0.7248; neighbours 2 Al at 1.71 Å, 1 Na at 2.50 Å
O ×4 at 0.1822 0.5000 0.6420; neighbours 2 Si at 1.65 Å, 1 Na at 2.51 Å
O ×4 at 0.1402 0.5000 0.0638; neighbours 2 Si at 1.66 Å, 2 Na at 2.27–2.92 Å
Volume 565.7 Å³ per formula unit, formation energy -135.45 eV per formula unit

---

### Na4Al3FeSi8O24
Space group P2 (No. 3), 40 atoms in the conventional cell
Cell: a = 5.229 Å, b = 8.580 Å, c = 9.309 Å, β = 104.76 °
Na ×1 at 0.0000 0.8006 0.0000; neighbours 8 O at 2.34–2.73 Å
Na ×1 at 0.5000 0.2980 0.5000; neighbours 8 O at 2.36–2.80 Å
Na ×1 at 0.5000 0.1984 0.0000; neighbours 8 O at 2.35–2.74 Å
Na ×1 at 0.0000 0.7007 0.5000; neighbours 8 O at 2.35–2.75 Å
Al ×1 at 0.5000 0.9052 0.5000; neighbours 6 O at 1.84–1.98 Å
Al ×1 at 0.5000 0.5965 0.0000; neighbours 6 O at 1.86–1.99 Å
Al ×1 at 0.0000 0.0935 0.5000; neighbours 6 O at 1.85–2.00 Å
Fe ×1 at 0.0000 0.4040 0.0000; neighbours 6 O at 1.93–2.09 Å
Si ×2 at 0.8094 0.0889 0.7876; neighbours 4 O at 1.59–1.64 Å
Si ×2 at 0.3127 0.5948 0.2923; neighbours 4 O at 1.59–1.64 Å
Si ×2 at 0.6896 0.9059 0.2095; neighbours 4 O at 1.59–1.64 Å
Si ×2 at 0.1917 0.4077 0.7073; neighbours 4 O at 1.59–1.64 Å
O ×2 at 0.7304 0.0728 0.6074; neighbours 1 Si at 1.63 Å, 2 Al at 1.93–1.98 Å, 1 Na at 2.36 Å
O ×2 at 0.2402 0.5835 0.1116; neighbours 1 Si at 1.63 Å, 1 Al at 1.91 Å, 1 Fe at 2.09 Å, 1 Na at 2.34 Å
O ×2 at 0.7695 0.9240 0.3900; neighbours 1 Si at 1.63 Å, 2 Al at 1.95–2.00 Å, 1 Na at 2.35 Å
O ×2 at 0.2834 0.4245 0.8876; neighbours 1 Si at 1.63 Å, 1 Al at 1.99 Å, 1 Fe at 2.03 Å, 1 Na at 2.35 Å
O ×2 at 0.0969 0.0083 0.8530; neighbours 2 Si at 1.63 Å, 2 Na at 2.38–2.74 Å
O ×2 at 0.5950 0.5073 0.3579; neighbours 2 Si at 1.63 Å, 2 Na at 2.36–2.75 Å
O ×2 at 0.4029 0.9895 0.1470; neighbours 2 Si at 1.63 Å, 2 Na at 2.39–2.73 Å
O ×2 at 0.9079 0.4953 0.6488; neighbours 2 Si at 1.63 Å, 2 Na at 2.37–2.80 Å
O ×2 at 0.8073 0.2602 0.8531; neighbours 1 Si at 1.59 Å, 1 Fe at 1.93 Å, 1 Na at 2.42 Å
O ×2 at 0.3174 0.7638 0.3632; neighbours 1 Si at 1.59 Å, 1 Al at 1.84 Å, 1 Na at 2.40 Å
O ×2 at 0.6885 0.7375 0.1383; neighbours 1 Si at 1.59 Å, 1 Al at 1.86 Å, 1 Na at 2.38 Å
O ×2 at 0.1810 0.2377 0.6370; neighbours 1 Si at 1.59 Å, 1 Al at 1.85 Å, 1 Na at 2.40 Å
Volume 403.9 Å³ per formula unit, formation energy -122.11 eV per formula unit